# Crystal structure (computed, machine-learned potential, ±0.7 kcal/mol per atom)

### NaNi4P3O12
Space group Pnnm (No. 58), 80 atoms in the conventional cell
Cell: a = 9.400 Å, b = 15.970 Å, c = 6.090 Å
Na ×4 at 0.7308 0.4789 0.5000; neighbours 4 O at 2.48–2.61 Å
Ni ×8 at 0.7548 0.7034 0.2510; neighbours 6 O at 2.01–2.26 Å
Ni ×4 at 0.9912 0.8571 0.5000; neighbours 6 O at 1.93–2.20 Å
Ni ×4 at 0.5401 0.9077 0.5000; neighbours 5 O at 1.94–2.04 Å
P ×4 at 0.9574 0.7805 0.0000; neighbours 4 O at 1.52–1.58 Å
P ×4 at 0.2928 0.4650 0.0000; neighbours 4 O at 1.49–1.56 Å
P ×4 at 0.5497 0.8403 0.0000; neighbours 4 O at 1.51–1.60 Å
O ×4 at 0.3681 0.9790 0.5000; neighbours 1 P at 1.53 Å, 2 Ni at 1.98–2.00 Å
O ×8 at 0.1044 0.1831 0.7891; neighbours 1 P at 1.52 Å, 2 Ni at 2.08–2.26 Å
O ×8 at 0.8384 0.0889 0.2982; neighbours 1 P at 1.56 Å, 2 Ni at 2.05–2.20 Å, 1 Na at 2.61 Å
O ×8 at 0.3996 0.1128 0.2000; neighbours 1 P at 1.51 Å, 1 Ni at 1.94 Å, 1 Na at 2.48 Å
O ×4 at 0.8631 0.9514 0.5000; neighbours 1 P at 1.49 Å, 1 Ni at 1.93 Å
O ×4 at 0.6184 0.7487 0.0000; neighbours 1 P at 1.60 Å, 3 Ni at 2.07–2.12 Å
O ×4 at 0.3970 0.8119 0.5000; neighbours 1 P at 1.58 Å, 3 Ni at 2.04 Å
O ×4 at 0.1141 0.3300 0.5000; neighbours 1 P at 1.55 Å, 2 Ni at 2.03 Å
O ×4 at 0.3799 0.2750 0.5000; neighbours 1 P at 1.53 Å, 2 Ni at 2.01 Å
Volume 228.5 Å³ per formula unit, formation energy -961 kcal/mol

* * *

# Crystal structure (±0.03 eV/atom)

NaNi2P3O10
Space group P2_1/m (No. 11), 32 atoms in the conventional cell
Cell: a = 4.638 Å, b = 8.378 Å, c = 8.917 Å, β = 97.99 °
Na ×2 at 0.0000 0.0000 0.0000
Ni ×4 at 0.0458 0.9289 0.3427
P ×2 at 0.3362 0.7500 0.8143
P ×2 at 0.3930 0.2500 0.4625
P ×2 at 0.5179 0.2500 0.8466
O ×4 at 0.1660 0.9009 0.7959
O ×2 at 0.2030 0.2500 0.7688
O ×4 at 0.2293 0.4020 0.4901
O ×2 at 0.2963 0.7500 0.4564
O ×4 at 0.3202 0.9011 0.1788
O ×2 at 0.5351 0.7500 0.9756
O ×2 at 0.4098 0.2500 0.2852
Volume 171.6 Å³ per formula unit, formation energy -2.263 eV/atom